Crystal structures (calculated, ±0.03 eV/atom)

### MgMn4O7F
Space group Cm (No. 8), 26 atoms in the conventional cell
Cell: a = 7.548 Å, b = 6.165 Å, c = 5.966 Å, β = 91.22 °
Mg ×2; neighbours 5 O at 1.97–2.11 Å, 1 F at 2.00 Å
Mn ×4; neighbours 5 O at 1.90–2.13 Å, 1 F at 2.17 Å
Mn ×2; neighbours 4 O at 1.84–2.14 Å
Mn ×2; neighbours 6 O at 1.85–1.96 Å
O ×4; neighbours 2 Mn at 1.84 Å, 1 Mg at 1.97 Å
O ×2; neighbours 3 Mn at 1.96–2.14 Å, 1 Mg at 2.07 Å
O ×2; neighbours 4 Mn at 1.89–2.13 Å
O ×4; neighbours 3 Mn at 1.90–1.96 Å, 1 Mg at 2.11 Å
O ×2; neighbours 3 Mn at 1.86–1.94 Å
F ×2; neighbours 1 Mg at 2.00 Å, 2 Mn at 2.17 Å
Volume 138.8 Å³ per formula unit, formation energy -2.178 eV/atom

### La2SiO5
Space group C2/c (No. 15), 64 atoms in the conventional cell
Cell: a = 14.811 Å, b = 6.996 Å, c = 11.029 Å, β = 121.72 °
La ×8; neighbours 7 O at 2.37–2.96 Å
La ×8; neighbours 8 O at 2.39–3.20 Å
Si ×8; neighbours 4 O at 1.61–1.64 Å
O ×8; neighbours 1 Si at 1.64 Å, 3 La at 2.49–2.96 Å
O ×8; neighbours 1 Si at 1.64 Å, 3 La at 2.47–3.20 Å
O ×8; neighbours 1 Si at 1.64 Å, 3 La at 2.44–2.66 Å
O ×8; neighbours 1 Si at 1.61 Å, 2 La at 2.43–2.47 Å
O ×8; neighbours 4 La at 2.37–2.46 Å
Volume 121.5 Å³ per formula unit, formation energy -3.665 eV/atom

### CaSnP2O7
Space group P-1 (No. 2), 22 atoms in the conventional cell
Cell: a = 6.479 Å, b = 6.878 Å, c = 6.952 Å, α = 87.30 °, β = 66.64 °, γ = 88.62 °
Ca ×2; neighbours 7 O at 2.32–2.56 Å
Sn ×2; neighbours 5 O at 2.18–2.75 Å
P ×2; neighbours 4 O at 1.49–1.62 Å
P ×2; neighbours 4 O at 1.50–1.60 Å
O ×2; neighbours 1 P at 1.53 Å, 1 Sn at 2.35 Å, 1 Ca at 2.38 Å
O ×2; neighbours 1 P at 1.53 Å, 1 Sn at 2.23 Å, 1 Ca at 2.56 Å
O ×2; neighbours 1 P at 1.49 Å, 1 Ca at 2.39 Å, 1 Sn at 2.75 Å
O ×2; neighbours 1 P at 1.50 Å, 2 Ca at 2.32–2.43 Å
O ×2; neighbours 1 P at 1.54 Å, 1 Sn at 2.18 Å, 1 Ca at 2.51 Å
O ×2; neighbours 2 P at 1.60–1.62 Å
O ×2; neighbours 1 P at 1.52 Å, 1 Ca at 2.33 Å, 1 Sn at 2.55 Å
Volume 142.1 Å³ per formula unit, formation energy -2.651 eV/atom

### K2FeP2S6
Space group P2_1/c (No. 14), 22 atoms in the conventional cell
Cell: a = 6.053 Å, b = 12.139 Å, c = 8.396 Å, β = 122.52 °
K ×4; neighbours 10 S at 3.19–4.03 Å
Fe ×2; neighbours 6 S at 2.55–2.60 Å
P ×4; neighbours 3 S at 2.02 Å, 1 P at 2.20 Å
S ×4; neighbours 1 P at 2.02 Å, 1 Fe at 2.55 Å, 3 K at 3.19–4.03 Å
S ×4; neighbours 1 P at 2.02 Å, 1 Fe at 2.60 Å, 4 K at 3.24–3.83 Å
S ×4; neighbours 1 P at 2.02 Å, 1 Fe at 2.55 Å, 3 K at 3.23–3.42 Å
Volume 260.1 Å³ per formula unit, formation energy -0.821 eV/atom